Crystal structures (calculated, from a machine-learned potential, ±5 kJ/mol per atom)

MnH7C4N3O7
Space group P2_1/c (No. 14), 88 atoms in the conventional cell
Cell: a = 10.635 Å, b = 6.645 Å, c = 13.910 Å, β = 120.08 °
Mn ×4 at 0.7185 0.8138 0.5501
H ×4 at 0.6107 0.3867 0.8908
H ×4 at 0.5627 0.1586 0.6101
H ×4 at 0.5169 0.8180 0.8556
H ×4 at 0.6372 0.4421 0.5821
H ×4 at 0.7762 0.4730 0.6938
H ×4 at 0.9553 0.8620 0.7928
H ×4 at 0.2390 0.8134 0.5119
C ×4 at 0.8056 0.8373 0.8527
C ×4 at 0.0374 0.8341 0.6281
C ×4 at 0.6662 0.8989 0.7520
C ×4 at 0.9688 0.7584 0.5111
N ×4 at 0.0392 0.7727 0.9565
N ×4 at 0.9340 0.8345 0.8563
N ×4 at 0.8245 0.7796 0.9504
O ×4 at 0.6737 0.3888 0.9712
O ×4 at 0.1691 0.8697 0.6788
O ×4 at 0.6784 0.9550 0.6700
O ×4 at 0.9489 0.8575 0.6636
O ×4 at 0.5042 0.7736 0.9178
O ×4 at 0.7269 0.5191 0.6161
O ×4 at 0.5522 0.8951 0.7554
Volume 212.7 Å³ per formula unit, formation energy -1915 kJ/mol

MnH7C3NO6
Space group C2 (No. 5), 72 atoms in the conventional cell
Cell: a = 12.363 Å, b = 7.441 Å, c = 8.549 Å, β = 91.48 °
Mn ×4 at 0.3295 0.9930 0.7497
H ×4 at 0.2160 0.8036 0.0285
H ×2 at 0.5000 0.9121 0.0000
H ×4 at 0.7719 0.1707 0.5444
H ×2 at 0.5000 0.0754 0.5000
H ×4 at 0.4363 0.5649 0.8308
H ×4 at 0.0600 0.9871 0.7881
H ×4 at 0.5527 0.3973 0.3002
H ×4 at 0.5139 0.6102 0.3383
C ×4 at 0.2856 0.7155 0.0101
C ×2 at 0.5000 0.0597 0.0000
C ×4 at 0.7081 0.2677 0.5131
C ×2 at 0.5000 0.9281 0.5000
N ×4 at 0.9836 0.0113 0.7451
O ×4 at 0.3441 0.7491 0.8952
O ×4 at 0.4445 0.1376 0.8953
O ×4 at 0.1987 0.0874 0.8963
O ×4 at 0.6516 0.2344 0.3917
O ×4 at 0.5554 0.8493 0.3995
O ×4 at 0.8035 0.9028 0.4014
Volume 196.5 Å³ per formula unit, formation energy -1750 kJ/mol

MnH12C8N2S2O2
Space group P-1 (No. 2), 27 atoms in the conventional cell
Cell: a = 5.759 Å, b = 7.650 Å, c = 7.765 Å, α = 108.95 °, β = 98.82 °, γ = 97.35 °
Mn ×1 at 0.5000 0.5000 0.5000
H ×2 at 0.8971 0.2382 0.5758
H ×2 at 0.9609 0.2792 0.8189
H ×2 at 0.8821 0.0464 0.6617
H ×2 at 0.4815 0.9459 0.7528
H ×2 at 0.6182 0.1420 0.9514
H ×2 at 0.3191 0.1288 0.8358
C ×2 at 0.9214 0.3540 0.2803
C ×2 at 0.5934 0.1917 0.6960
C ×2 at 0.8494 0.1888 0.6842
C ×2 at 0.4943 0.0976 0.8173
S ×2 at 0.8404 0.7015 0.7997
N ×2 at 0.7499 0.3917 0.3366
O ×2 at 0.4656 0.2656 0.6101
Volume 313.9 Å³ per formula unit, formation energy -748 kJ/mol

MnH30C6N6Se5
Space group Pnna (No. 52), 192 atoms in the conventional cell
Cell: a = 20.152 Å, b = 11.903 Å, c = 8.456 Å
Mn ×4 at 0.9223 0.2500 0.2500
H ×8 at 0.0648 0.3308 0.0676
H ×8 at 0.8263 0.3375 0.4590
H ×8 at 0.9165 0.4424 0.0586
H ×8 at 0.0324 0.1360 0.1274
H ×8 at 0.9767 0.4621 0.1830
H ×8 at 0.9025 0.5126 0.3917
H ×8 at 0.7459 0.2098 0.5179
H ×8 at 0.8014 0.0985 0.4833
H ×8 at 0.0792 0.2348 0.9117
H ×8 at 0.7671 0.1732 0.3212
H ×8 at 0.8357 0.4894 0.2611
H ×8 at 0.8679 0.2429 0.5493
H ×8 at 0.9763 0.1417 0.9910
H ×8 at 0.0081 0.3231 0.9092
H ×8 at 0.8912 0.6011 0.2252
C ×8 at 0.8875 0.5147 0.2677
C ×8 at 0.7861 0.1811 0.4414
C ×8 at 0.0408 0.2736 0.9847
Se ×8 at 0.6680 0.4207 0.7131
Se ×8 at 0.5889 0.5610 0.7528
Se ×4 at 0.7500 0.5000 0.5514
N ×8 at 0.9285 0.4360 0.1758
N ×8 at 0.0011 0.1903 0.0714
N ×8 at 0.8437 0.2578 0.4455
Volume 507.1 Å³ per formula unit, formation energy -1031 kJ/mol